## Relaxed crystal structures (computed, machine-learned potential, ±0.05 eV per atom)

### Li2PrTl
Space group Fm-3m (No. 225), 16 atoms in the conventional cell
Cell: a = 6.917 Å
Li ×8 at 0.2500 0.7500 0.2500; neighbours 4 Pr at 3.00 Å, 4 Tl at 3.00 Å
Pr ×4 at 0.0000 0.0000 0.0000; neighbours 8 Li at 3.00 Å, 6 Tl at 3.46 Å, 12 Pr at 4.89 Å
Tl ×4 at 0.5000 0.5000 0.5000; neighbours 8 Li at 3.00 Å, 6 Pr at 3.46 Å
Volume 82.7 Å³ per formula unit, formation energy -1.36 eV per formula unit
Same arrangement of atoms: LaEuPd2, Li2NdAl, PmAgZn2

---

### MgFe6O6F6
Space group Cm (No. 8), 38 atoms in the conventional cell
Cell: a = 28.056 Å, b = 3.004 Å, c = 4.952 Å, β = 100.05 °
Mg ×2 at 0.3063 0.5000 0.8186; neighbours 3 F at 1.97–2.00 Å, 3 O at 2.10–2.13 Å
Fe ×2 at 0.7208 0.5000 0.2232; neighbours 3 O at 1.89–1.91 Å, 3 F at 2.11 Å
Fe ×2 at 0.6561 0.0000 0.6596; neighbours 3 O at 1.89 Å, 3 F at 2.13–2.14 Å
Fe ×2 at 0.5629 0.5000 0.0594; neighbours 2 O at 1.88 Å, 4 F at 1.99–2.09 Å
Fe ×2 at 0.4876 0.0000 0.5365; neighbours 3 O at 1.92–2.14 Å, 3 F at 2.09–2.11 Å
Fe ×2 at 0.4050 0.5000 0.9057; neighbours 4 O at 1.93–2.20 Å, 2 F at 2.09 Å
Fe ×2 at 0.3827 0.0000 0.3998; neighbours 5 O at 1.86–2.20 Å, 1 F at 2.29 Å
O ×2 at 0.6936 0.0000 0.0193; neighbours 3 Fe at 1.89 Å
O ×2 at 0.6830 0.5000 0.5085; neighbours 3 Fe at 1.89–1.91 Å
O ×2 at 0.5317 0.0000 0.8803; neighbours 3 Fe at 1.88–1.92 Å
O ×2 at 0.4356 0.5000 0.5853; neighbours 5 Fe at 1.93–2.20 Å
O ×2 at 0.3531 0.0000 0.7086; neighbours 3 Fe at 1.86–2.20 Å, 2 Mg at 2.13 Å
O ×2 at 0.3596 0.5000 0.1752; neighbours 3 Fe at 1.91–2.00 Å, 1 Mg at 2.10 Å
F ×2 at 0.6130 0.5000 0.8028; neighbours 3 Fe at 2.05–2.13 Å
F ×2 at 0.6017 0.0000 0.2972; neighbours 3 Fe at 2.09–2.14 Å
F ×2 at 0.5239 0.5000 0.3599; neighbours 3 Fe at 1.99–2.09 Å
F ×2 at 0.4434 0.0000 0.1453; neighbours 4 Fe at 2.09–2.29 Å
F ×2 at 0.2645 0.5000 0.4467; neighbours 1 Mg at 2.00 Å, 2 Fe at 2.12 Å
F ×2 at 0.2738 0.0000 0.9681; neighbours 2 Mg at 1.97 Å, 1 Fe at 2.11 Å
Volume 205.5 Å³ per formula unit, formation energy -41.48 eV per formula unit

---

### NaCo3P3O13
Space group P2_1/m (No. 11), 40 atoms in the conventional cell
Cell: a = 7.121 Å, b = 6.059 Å, c = 10.277 Å, β = 101.04 °
Na ×2 at 0.6876 0.2500 0.2078; neighbours 7 O at 2.35–2.62 Å
Co ×2 at 0.3678 0.7500 0.1919; neighbours 6 O at 1.77–1.95 Å
Co ×2 at 0.7697 0.7500 0.4474; neighbours 5 O at 1.85–2.02 Å
Co ×2 at 0.0000 0.0000 0.0000; neighbours 6 O at 1.87–1.96 Å
P ×2 at 0.2226 0.7500 0.4685; neighbours 4 O at 1.52–1.54 Å
P ×2 at 0.7386 0.7500 0.7737; neighbours 4 O at 1.50–1.59 Å
P ×2 at 0.3079 0.2500 0.8873; neighbours 4 O at 1.52–1.55 Å
O ×2 at 0.3557 0.2500 0.7462; neighbours 1 P at 1.55 Å, 2 Co at 1.95–2.02 Å
O ×4 at 0.7286 0.0517 0.4376; neighbours 1 P at 1.54 Å, 1 Co at 1.85 Å, 1 Na at 2.62 Å
O ×2 at 0.8084 0.7500 0.6447; neighbours 1 P at 1.50 Å, 1 Co at 1.99 Å
O ×4 at 0.1990 0.0410 0.9071; neighbours 1 P at 1.52 Å, 1 Co at 1.87 Å, 1 Na at 2.35 Å
O ×2 at 0.6430 0.2500 0.6298; neighbours 1 P at 1.52 Å, 1 Co at 1.85 Å
O ×2 at 0.8688 0.2500 0.9018; neighbours 3 Co at 1.77–1.96 Å
O ×2 at 0.0150 0.7500 0.3979; neighbours 1 P at 1.52 Å, 1 Co at 1.91 Å
O ×4 at 0.6164 0.5562 0.8016; neighbours 1 P at 1.52 Å, 1 Co at 1.86 Å, 1 Na at 2.45 Å
O ×2 at 0.5185 0.2500 0.9621; neighbours 1 P at 1.55 Å, 1 Co at 1.91 Å, 1 Na at 2.58 Å
O ×2 at 0.0755 0.2500 0.1121; neighbours 1 P at 1.59 Å, 2 Co at 1.92 Å
Volume 217.6 Å³ per formula unit, formation energy -38.21 eV per formula unit

---

### Rb2Pd3S4
Space group Fddd (No. 70), 72 atoms in the conventional cell, origin choice 2
Cell: a = 6.094 Å, b = 10.688 Å, c = 26.279 Å
Rb ×16 at 0.8750 0.3750 0.7958; neighbours 8 S at 3.43–3.61 Å
Pd ×8 at 0.3750 0.3750 0.8750; neighbours 4 S at 2.35 Å
Pd ×16 at 0.8750 0.3750 0.1255; neighbours 4 S at 2.34 Å
S ×32 at 0.8717 0.0408 0.9334; neighbours 3 Pd at 2.34 Å, 4 Rb at 3.43–3.61 Å
Volume 213.9 Å³ per formula unit, formation energy -7.48 eV per formula unit

---

### Li4Co2C4SO16
Space group C2 (No. 5), 108 atoms in the conventional cell
Cell: a = 12.735 Å, b = 12.770 Å, c = 9.111 Å, β = 133.73 °
Li ×4 at 0.3109 0.8151 0.7002; neighbours 4 O at 1.85–2.08 Å
Li ×4 at 0.2177 0.1309 0.0122; neighbours 6 O at 2.06–2.35 Å
Li ×2 at 0.5000 0.1626 0.5000; neighbours 6 O at 2.09–2.29 Å
Li ×4 at 0.5568 0.4195 0.8831; neighbours 4 O at 1.88–2.17 Å
Li ×2 at 0.5000 0.5848 0.5000; neighbours 6 O at 2.11–2.32 Å
Co ×4 at 0.2514 0.2512 0.7491; neighbours 6 O at 1.90–1.93 Å
Co ×4 at 0.5011 0.9994 0.7518; neighbours 6 O at 1.88–1.93 Å
C ×4 at 0.4987 0.7833 0.6754; neighbours 3 O at 1.27–1.30 Å
C ×4 at 0.3199 0.9676 0.3254; neighbours 3 O at 1.26–1.30 Å
C ×4 at 0.3211 0.0343 0.8245; neighbours 3 O at 1.28 Å
C ×4 at 0.4955 0.2162 0.1758; neighbours 3 O at 1.27–1.29 Å
S ×2 at 0.5000 0.3736 0.5000; neighbours 4 O at 1.47 Å
S ×2 at 0.5000 0.6280 0.0000; neighbours 4 O at 1.47 Å
O ×4 at 0.2456 0.1069 0.6918; neighbours 1 C at 1.28 Å, 1 Co at 1.90 Å, 1 Li at 2.32 Å
O ×4 at 0.3606 0.7739 0.5331; neighbours 1 C at 1.28 Å, 1 Co at 1.91 Å, 1 Li at 2.08 Å
O ×4 at 0.3350 0.9711 0.4770; neighbours 1 C at 1.26 Å, 1 Co at 1.88 Å
O ×4 at 0.4496 0.1424 0.6959; neighbours 1 C at 1.27 Å, 1 Co at 1.89 Å, 1 Li at 2.29 Å
O ×4 at 0.2413 0.8961 0.1897; neighbours 1 C at 1.29 Å, 1 Co at 1.92 Å, 1 Li at 2.08 Å
O ×4 at 0.3776 0.3032 0.4129; neighbours 1 S at 1.47 Å, 2 Li at 1.85–2.14 Å
O ×4 at 0.5315 0.4432 0.6549; neighbours 1 S at 1.47 Å, 2 Li at 1.89–2.15 Å
O ×4 at 0.3794 0.0377 0.2982; neighbours 1 C at 1.30 Å, 1 Co at 1.93 Å, 2 Li at 2.09–2.24 Å
O ×4 at 0.5828 0.7141 0.6968; neighbours 1 C at 1.30 Å, 1 Co at 1.91 Å, 2 Li at 2.11–2.35 Å
O ×4 at 0.3301 0.0287 0.9731; neighbours 1 C at 1.28 Å, 1 Co at 1.90 Å, 1 Li at 2.14 Å
O ×4 at 0.3565 0.2279 0.0313; neighbours 1 C at 1.29 Å, 1 Co at 1.93 Å, 1 Li at 2.06 Å
O ×4 at 0.4445 0.8562 0.1948; neighbours 1 C at 1.27 Å, 1 Co at 1.90 Å
O ×4 at 0.4758 0.5622 0.1073; neighbours 1 S at 1.47 Å, 2 Li at 1.88–2.08 Å
O ×4 at 0.3692 0.6930 0.8599; neighbours 1 S at 1.47 Å, 2 Li at 1.90–2.24 Å
O ×4 at 0.5771 0.2849 0.1945; neighbours 1 C at 1.28 Å, 1 Co at 1.91 Å, 1 Li at 2.17 Å
O ×4 at 0.3835 0.9653 0.8042; neighbours 1 C at 1.28 Å, 1 Co at 1.91 Å, 1 Li at 2.05 Å
Volume 267.6 Å³ per formula unit, formation energy -45.30 eV per formula unit

---

### NaH10B5O13
Space group C2/c (No. 15), 232 atoms in the conventional cell
Cell: a = 11.006 Å, b = 16.186 Å, c = 13.434 Å, β = 112.20 °
Na ×4 at 0.0000 0.8441 0.7500; neighbours 6 O at 2.34–2.40 Å
Na ×4 at 0.0000 0.3785 0.7500; neighbours 6 O at 2.26–3.01 Å
B ×8 at 0.7500 0.5832 0.8227; neighbours 4 O at 1.46 Å
B ×8 at 0.6772 0.6574 0.9527; neighbours 3 O at 1.36–1.38 Å
B ×8 at 0.8604 0.5676 0.0198; neighbours 3 O at 1.36–1.38 Å
B ×8 at 0.7419 0.6138 0.6405; neighbours 3 O at 1.36–1.40 Å
B ×8 at 0.6086 0.5051 0.6640; neighbours 3 O at 1.35–1.39 Å
H ×8 at 0.0252 0.2319 0.9096; neighbours 1 O at 0.98 Å
H ×8 at 0.0194 0.4995 0.0965; neighbours 1 O at 0.98 Å
H ×8 at 0.8614 0.6877 0.5999; neighbours 1 O at 0.98 Å
H ×8 at 0.9767 0.9395 0.5469; neighbours 1 O at 0.97 Å
H ×8 at 0.9221 0.6952 0.8213; neighbours 1 O at 0.98 Å
H ×8 at 0.9572 0.7572 0.9162; neighbours 1 O at 0.97 Å
H ×8 at 0.2587 0.3522 0.5688; neighbours 1 O at 0.97 Å
H ×8 at 0.2794 0.4143 0.6623; neighbours 1 O at 0.97 Å
H ×8 at 0.1338 0.2296 0.7540; neighbours 1 O at 0.97 Å
H ×8 at 0.1721 0.2956 0.6829; neighbours 1 O at 0.98 Å
O ×8 at 0.0941 0.2100 0.9749; neighbours 1 H at 0.98 Å, 1 B at 1.36 Å
O ×8 at 0.7691 0.6167 0.0386; neighbours 2 B at 1.38 Å, 1 Na at 3.01 Å
O ×8 at 0.9537 0.5344 0.1092; neighbours 1 H at 0.98 Å, 1 B at 1.36 Å, 1 Na at 2.26 Å
O ×8 at 0.6704 0.6449 0.8507; neighbours 2 B at 1.36–1.47 Å
O ×8 at 0.8586 0.5549 0.9194; neighbours 2 B at 1.36–1.47 Å
O ×8 at 0.8029 0.6217 0.7485; neighbours 2 B at 1.36–1.47 Å
O ×8 at 0.6709 0.5113 0.7718; neighbours 2 B at 1.35–1.46 Å
O ×8 at 0.7795 0.6560 0.5695; neighbours 1 H at 0.98 Å, 1 B at 1.36 Å
O ×8 at 0.6350 0.5608 0.5960; neighbours 2 B at 1.39 Å
O ×8 at 0.0227 0.9419 0.6244; neighbours 1 H at 0.97 Å, 1 B at 1.36 Å, 1 Na at 2.40 Å
O ×8 at 0.9873 0.7361 0.8616; neighbours 2 H at 0.97 Å, 1 Na at 2.34 Å
O ×8 at 0.2749 0.3555 0.6452; neighbours 2 H at 0.97 Å, 1 Na at 2.35 Å
O ×8 at 0.0993 0.2716 0.6985; neighbours 2 H at 0.97 Å, 1 Na at 2.29 Å
Volume 277.0 Å³ per formula unit, formation energy -54.92 eV per formula unit

---

### CsRb2GaCl6
Space group Fm-3m (No. 225), 40 atoms in the conventional cell
Cell: a = 10.970 Å
Cs ×4 at 0.0000 0.0000 0.5000; neighbours 6 Cl at 3.14 Å
Rb ×8 at 0.2500 0.2500 0.7500; neighbours 12 Cl at 3.90 Å
Ga ×4 at 0.5000 0.0000 0.5000; neighbours 6 Cl at 2.35 Å
Cl ×24 at 0.7138 0.0000 0.5000; neighbours 1 Ga at 2.35 Å, 1 Cs at 3.14 Å, 4 Rb at 3.90 Å
Volume 330.0 Å³ per formula unit, formation energy -18.67 eV per formula unit

---

### MgAl2HSiO7
Space group C2/c (No. 15), 96 atoms in the conventional cell
Cell: a = 9.444 Å, b = 5.460 Å, c = 17.745 Å, β = 101.75 °
Mg ×8 at 0.0757 0.7520 0.5012; neighbours 6 O at 2.05–2.21 Å
Al ×4 at 0.0000 0.9031 0.2500; neighbours 6 O at 1.80–1.94 Å
Al ×8 at 0.2499 0.6532 0.2502; neighbours 6 O at 1.79–1.94 Å
Al ×4 at 0.2500 0.7500 0.0000; neighbours 6 O at 1.89–1.98 Å
Si ×8 at 0.4637 0.9034 0.1564; neighbours 4 O at 1.63–1.65 Å
H ×8 at 0.1348 0.8991 0.1104; neighbours 1 O at 1.00 Å
O ×8 at 0.3613 0.9029 0.3138; neighbours 1 Si at 1.63 Å, 2 Al at 1.94 Å
O ×8 at 0.2339 0.9354 0.4530; neighbours 1 Al at 1.90 Å, 2 Mg at 2.08–2.12 Å
O ×8 at 0.4265 0.9018 0.0612; neighbours 1 Si at 1.65 Å, 1 Al at 1.98 Å, 2 Mg at 2.11–2.21 Å
O ×8 at 0.6056 0.1478 0.3129; neighbours 1 Si at 1.63 Å, 2 Al at 1.93 Å
O ×8 at 0.3938 0.6590 0.1871; neighbours 1 Si at 1.63 Å, 2 Al at 1.93 Å
O ×8 at 0.1480 0.9031 0.2004; neighbours 3 Al at 1.79 Å
O ×8 at 0.1182 0.8994 0.0530; neighbours 1 H at 1.00 Å, 1 Al at 1.89 Å, 2 Mg at 2.05–2.12 Å
Volume 112.0 Å³ per formula unit, formation energy -33.75 eV per formula unit